# Relaxed crystal structures (calculated, ±3 kJ/mol per atom)

Ni3Se3O10
Space group P-1 (No. 2), 32 atoms in the conventional cell
Cell: a = 7.957 Å, b = 8.070 Å, c = 8.121 Å, α = 70.01 °, β = 61.48 °, γ = 68.50 °
Ni ×2; neighbours 6 O at 1.99–2.17 Å
Ni ×2; neighbours 6 O at 1.77–2.09 Å
Ni ×1; neighbours 6 O at 2.00–2.09 Å
Ni ×1; neighbours 6 O at 2.04–2.07 Å
Se ×2; neighbours 3 O at 1.69–1.76 Å
Se ×2; neighbours 3 O at 1.65–1.72 Å
Se ×2; neighbours 3 O at 1.67–1.74 Å
O ×2; neighbours 1 Se at 1.71 Å, 2 Ni at 2.07–2.09 Å
O ×2; neighbours 1 Se at 1.67 Å, 1 Ni at 1.99 Å
O ×2; neighbours 1 Se at 1.71 Å, 2 Ni at 2.02–2.05 Å
O ×2; neighbours 1 Se at 1.65 Å, 1 Ni at 2.04 Å
O ×2; neighbours 1 Se at 1.74 Å, 2 Ni at 2.04–2.08 Å
O ×2; neighbours 1 Se at 1.69 Å, 2 Ni at 2.06 Å
O ×2; neighbours 1 Ni at 1.77 Å
O ×2; neighbours 1 Se at 1.70 Å, 2 Ni at 1.99–2.00 Å
O ×2; neighbours 1 Se at 1.72 Å, 2 Ni at 2.03–2.09 Å
O ×2; neighbours 1 Se at 1.76 Å, 3 Ni at 2.07–2.17 Å
Volume 208.7 Å³ per formula unit, formation energy -1403 kJ/mol

---

Ni2SiO4
Space group Pnma (No. 62), 28 atoms in the conventional cell
Cell: a = 10.082 Å, b = 5.884 Å, c = 4.707 Å
Si ×4; neighbours 4 O at 1.61–1.65 Å
Ni ×4; neighbours 6 O at 2.03–2.16 Å
Ni ×4; neighbours 6 O at 2.06–2.10 Å
O ×8; neighbours 1 Si at 1.64 Å, 3 Ni at 2.04–2.16 Å
O ×4; neighbours 1 Si at 1.65 Å, 3 Ni at 2.03–2.06 Å
O ×4; neighbours 1 Si at 1.61 Å, 3 Ni at 2.06–2.09 Å
Volume 69.8 Å³ per formula unit, formation energy -1419 kJ/mol

---

NiSiO4
Space group P1 (No. 1), 72 atoms in the conventional cell
Cell: a = 9.716 Å, b = 9.800 Å, c = 9.909 Å, α = 110.19 °, β = 112.59 °, γ = 102.97 °
Si: neighbours 4 to 6 O at 1.57–2.09 Å
Ni: neighbours 4 to 6 O at 1.77–2.28 Å
O: neighbours 0 to 1 O at 1.37–1.47 Å, 0 to 2 Si at 1.57–2.09 Å, 0 to 2 Ni at 1.77–2.28 Å
Volume 62.1 Å³ per formula unit, formation energy -933 kJ/mol

---

Ni2SiO4
Space group Fd-3m (No. 227), 56 atoms in the conventional cell
Cell: a = 8.012 Å
Si ×8; neighbours 4 O at 1.65 Å
Ni ×16; neighbours 6 O at 2.05 Å
O ×32; neighbours 1 Si at 1.65 Å, 3 Ni at 2.05 Å
Volume 64.3 Å³ per formula unit, formation energy -1416 kJ/mol
Same arrangement of atoms: Ag2MgO4, ZnV2O4, ZnY2S4, LiMn2S4

---

NiSi2O6
Space group Pbca (No. 61), 72 atoms in the conventional cell
Cell: a = 4.942 Å, b = 18.021 Å, c = 10.772 Å
Si ×8; neighbours 4 O at 1.61 Å
Si ×8; neighbours 4 O at 1.61 Å
Ni ×8; neighbours 4 O at 1.77–1.81 Å
O ×8; neighbours 1 Si at 1.62 Å, 1 Ni at 1.78 Å
O ×8; neighbours 1 Si at 1.62 Å, 1 Ni at 1.77 Å
O ×8; neighbours 1 Si at 1.61 Å, 1 Ni at 1.79 Å
O ×8; neighbours 2 Si at 1.61 Å
O ×8; neighbours 1 Si at 1.62 Å, 1 Ni at 1.81 Å
O ×8; neighbours 2 Si at 1.61 Å
Volume 119.9 Å³ per formula unit, formation energy -1750 kJ/mol

---

Ni3Y2Si3O12
Space group R3 (No. 146), 240 atoms in the conventional cell
Cell: a = 18.284 Å, c = 9.639 Å
Y ×9; neighbours 7 O at 2.15–2.74 Å
Y ×3; neighbours 6 O at 2.18–2.34 Å
Y ×9; neighbours 7 O at 2.21–2.49 Å
Y ×3; neighbours 6 O at 2.28–2.33 Å
Si ×9; neighbours 4 O at 1.62–1.69 Å
Si ×9; neighbours 4 O at 1.61–1.64 Å
Si ×9; neighbours 4 O at 1.62–1.65 Å
Si ×9; neighbours 4 O at 1.61–1.64 Å
Ni ×9; neighbours 5 O at 2.00–2.15 Å
Ni ×9; neighbours 5 O at 2.00–2.22 Å
Ni ×9; neighbours 4 O at 1.97–2.07 Å
Ni ×9; neighbours 5 O at 1.95–2.13 Å
O ×9; neighbours 1 Si at 1.62 Å, 1 Ni at 2.13 Å, 1 Y at 2.33 Å
O ×9; neighbours 1 Si at 1.64 Å, 1 Ni at 1.99 Å, 1 Y at 2.30 Å
O ×9; neighbours 1 Si at 1.62 Å, 1 Ni at 1.98 Å, 1 Y at 2.17 Å
O ×9; neighbours 1 Si at 1.65 Å, 2 Ni at 2.01–2.07 Å, 1 Y at 2.46 Å
O ×9; neighbours 1 Si at 1.63 Å, 1 Ni at 2.00 Å, 1 Y at 2.34 Å
O ×9; neighbours 1 Si at 1.64 Å, 1 Ni at 1.95 Å, 1 Y at 2.24 Å
O ×9; neighbours 1 Si at 1.64 Å, 1 Ni at 2.00 Å, 1 Y at 2.21 Å
O ×9; neighbours 1 Si at 1.62 Å, 1 Ni at 1.97 Å, 1 Y at 2.29 Å
O ×9; neighbours 1 Si at 1.65 Å, 2 Ni at 2.00–2.15 Å, 1 Y at 2.23 Å
O ×9; neighbours 1 Si at 1.62 Å, 1 Ni at 2.02 Å, 1 Y at 2.28 Å
O ×9; neighbours 1 Si at 1.65 Å, 1 Ni at 2.09 Å, 1 Y at 2.32 Å
O ×9; neighbours 1 Si at 1.69 Å, 2 Ni at 2.07–2.15 Å, 1 Y at 2.26 Å
O ×9; neighbours 1 Si at 1.61 Å, 2 Y at 2.15–2.40 Å
O ×9; neighbours 1 Si at 1.61 Å, 1 Y at 2.18 Å, 1 Ni at 2.22 Å
O ×9; neighbours 1 Si at 1.65 Å, 2 Ni at 2.10 Å, 1 Y at 2.49 Å
O ×9; neighbours 1 Si at 1.64 Å, 1 Ni at 2.00 Å, 2 Y at 2.25–2.74 Å
Volume 232.6 Å³ per formula unit, formation energy -5249 kJ/mol

---

Zn3Ni2Si4O14
Space group C2/c (No. 15), 92 atoms in the conventional cell
Cell: a = 16.349 Å, b = 7.480 Å, c = 9.640 Å, β = 123.01 °
Zn ×8; neighbours 4 O at 1.99–2.10 Å
Zn ×4; neighbours 4 O at 1.99–2.06 Å
Si ×8; neighbours 4 O at 1.61 Å
Si ×8; neighbours 4 O at 1.60–1.65 Å
Ni ×4; neighbours 6 O at 1.84–2.16 Å
Ni ×4; neighbours 6 O at 1.82–2.18 Å
O ×8; neighbours 1 Si at 1.65 Å, 2 Zn at 2.06–2.09 Å, 1 Ni at 2.18 Å
O ×8; neighbours 2 Ni at 1.82–1.84 Å, 1 Zn at 1.99 Å
O ×8; neighbours 1 Si at 1.60 Å, 1 Ni at 1.93 Å, 1 Zn at 1.99 Å
O ×8; neighbours 1 Si at 1.62 Å, 2 Ni at 1.91–2.16 Å
O ×8; neighbours 2 Si at 1.62 Å
O ×8; neighbours 2 Si at 1.62 Å
O ×8; neighbours 1 Si at 1.61 Å, 2 Zn at 2.00–2.10 Å
Volume 247.1 Å³ per formula unit, formation energy -5042 kJ/mol

---

SrNi2Sm3O8
Space group Amm2 (No. 38), 28 atoms in the conventional cell
Cell: a = 5.306 Å, b = 5.271 Å, c = 12.236 Å
Sr ×2; neighbours 9 O at 2.36–2.69 Å
Sm ×2; neighbours 9 O at 2.24–2.70 Å
Sm ×2; neighbours 9 O at 2.25–2.68 Å
Sm ×2; neighbours 9 O at 2.26–2.71 Å
Ni ×2; neighbours 6 O at 1.84–2.26 Å
Ni ×2; neighbours 6 O at 1.91–2.14 Å
O ×2; neighbours 5 Sm at 2.24–2.71 Å, 1 Ni at 2.26 Å
O ×2; neighbours 1 Ni at 2.06 Å, 1 Sr at 2.36 Å, 4 Sm at 2.66 Å
O ×2; neighbours 1 Ni at 2.14 Å, 3 Sm at 2.26–2.70 Å, 2 Sr at 2.67 Å
O ×2; neighbours 1 Ni at 2.12 Å, 3 Sm at 2.25–2.68 Å, 2 Sr at 2.69 Å
O ×8; neighbours 2 Ni at 1.84–1.91 Å, 3 Sm at 2.46–2.51 Å, 1 Sr at 2.63 Å
Volume 171.1 Å³ per formula unit, formation energy -3825 kJ/mol